Crystal structures (computed, ±0.05 eV/atom)

CdAu2F8
Space group P4/mcc (No. 124), 22 atoms in the conventional cell
Cell: a = 5.704 Å, c = 10.264 Å
Cd ×2 at 0.0000 0.0000 0.2500
Au ×4 at 0.5000 0.0000 0.0000
F ×16 at 0.6925 0.8528 0.6296
Volume 167.0 Å³ per formula unit, formation energy -1.431 eV/atom

HoAu2Cd
Space group Fm-3m (No. 225), 16 atoms in the conventional cell
Cell: a = 6.830 Å
Ho ×4 at 0.0000 0.0000 0.5000
Cd ×4 at 0.0000 0.0000 0.0000
Au ×8 at 0.2500 0.7500 0.7500
Volume 79.7 Å³ per formula unit, formation energy -0.666 eV/atom

HoAuCd
Space group P-62m (No. 189), 9 atoms in the conventional cell
Cell: a = 7.690 Å, c = 3.818 Å
Ho ×3 at 0.5985 0.0000 0.5000
Cd ×3 at 0.2642 0.0000 0.0000
Au ×2 at 0.3333 0.6667 0.0000
Au ×1 at 0.0000 0.0000 0.5000
Volume 65.2 Å³ per formula unit, formation energy -0.682 eV/atom

Au2CdIn2Sn
Space group R3m (No. 160), 18 atoms in the conventional cell
Cell: a = 4.562 Å, c = 22.506 Å
Cd ×3 at 0.3333 0.6667 0.0427
In ×3 at 0.0000 0.0000 0.1203
In ×3 at 0.3333 0.6667 0.2962
Sn ×3 at 0.6667 0.3333 0.2082
Au ×3 at 0.6667 0.3333 0.3312
Au ×3 at 0.3333 0.6667 0.1685
Volume 135.2 Å³ per formula unit, formation energy -0.208 eV/atom

K2AuCd
Space group Fm-3m (No. 225), 16 atoms in the conventional cell
Cell: a = 8.056 Å
K ×8 at 0.7500 0.7500 0.2500
Cd ×4 at 0.0000 0.5000 0.0000
Au ×4 at 0.0000 0.0000 0.0000
Volume 130.7 Å³ per formula unit, formation energy 0.033 eV/atom

K2AuCd
Space group Imm2 (No. 44), 8 atoms in the conventional cell
Cell: a = 4.502 Å, b = 9.698 Å, c = 6.717 Å
K ×4 at 0.0000 0.3056 0.1837
Cd ×2 at 0.5000 0.0000 0.1865
Au ×2 at 0.0000 0.0000 0.9434
Volume 146.7 Å³ per formula unit, formation energy -0.044 eV/atom

LaAu2Cd
Space group Fm-3m (No. 225), 16 atoms in the conventional cell
Cell: a = 7.100 Å
La ×4 at 0.0000 0.0000 0.0000
Cd ×4 at 0.5000 0.5000 0.5000
Au ×8 at 0.2500 0.2500 0.7500
Volume 89.5 Å³ per formula unit, formation energy -0.597 eV/atom

La2Au2Cd
Space group P4/mbm (No. 127), 10 atoms in the conventional cell
Cell: a = 8.072 Å, c = 3.971 Å
La ×4 at 0.6732 0.1732 0.5000
Cd ×2 at 0.0000 0.0000 0.0000
Au ×4 at 0.1267 0.6267 0.0000
Volume 129.4 Å³ per formula unit, formation energy -0.690 eV/atom